X2S2O in P2_1/c (No. 14): X = La, Ce, Pr, Sm, Gd, Tb, Dy, Er and Tm (computed, ±0.03 eV/atom)

compound  a (Å)  b (Å)  c (Å)  β (°)  X–O distance (Å)  formation energy from the elements (eV/atom)
La2S2O    8.645  7.294  7.152  98.2   2.37              -2.982
Ce2S2O    8.521  7.213  7.065  98.8   2.35              -2.976
Pr2S2O    8.466  7.155  7.024  98.9   2.33              -2.939
Sm2S2O    8.347  7.040  6.915  99.2   2.29              -2.914
Gd2S2O    8.285  6.959  6.871  99.4   2.27              -2.933
Tb2S2O    8.236  6.913  6.834  99.7   2.25              -2.948
Dy2S2O    8.213  6.883  6.804  99.7   2.24              -2.953
Er2S2O    8.159  6.822  6.753  99.6   2.22              -2.966
Tm2S2O    8.133  6.794  6.730  99.8   2.21              -2.938


Crystal structures of SO3 (±7 meV/atom)

A) P2_1/c, 51.3 Å³ per formula unit, energy above the lowest 0 meV/atom; a = 6.072 Å, b = 4.018 Å, c = 8.925 Å, β = 109.6 °
   S: 4 O at 1.40–1.62 Å
   O: 1 to 2 S at 1.40–1.62 Å

B) Pna2_1, 55.0 Å³ per formula unit, energy above the lowest 6 meV/atom; a = 10.597 Å, b = 12.196 Å, c = 5.105 Å
   S: 4 O at 1.40–1.62 Å
   O: 1 to 2 S at 1.40–1.62 Å


A2SO2 in P-3m1 (No. 164): A = La, Ce, Pr, Sm, Eu, Tb, Dy, Ho, Er, Yb and Lu (±3 kJ/mol per atom)

La2SO2: a 4.035 Å; c 6.919 Å; formation energy from the elements -1677 kJ/mol. Ce2SO2: a 3.973 Å; c 6.822 Å; formation energy from the elements -1683 kJ/mol. Pr2SO2: a 3.947 Å; c 6.781 Å; formation energy from the elements -1668 kJ/mol. Sm2SO2: a 3.870 Å; c 6.677 Å; formation energy from the elements -1669 kJ/mol. Eu2SO2: a 3.851 Å; c 6.655 Å; formation energy from the elements -1505 kJ/mol. Tb2SO2: a 3.800 Å; c 6.586 Å; formation energy from the elements -1697 kJ/mol. Dy2SO2: a 3.779 Å; c 6.561 Å; formation energy from the elements -1699 kJ/mol. Ho2SO2: a 3.759 Å; c 6.538 Å; formation energy from the elements -1709 kJ/mol. Er2SO2: a 3.744 Å; c 6.515 Å; formation energy from the elements -1715 kJ/mol. Yb2SO2: a 3.710 Å; c 6.485 Å; formation energy from the elements -1582 kJ/mol. Lu2SO2: a 3.692 Å; c 6.456 Å; formation energy from the elements -1713 kJ/mol.


Average Li voltages between lowest structures, 0 K (±0.2 V)

{"composition without Li": "Cu2S3O12", "step": "Li2Cu2S3O12 to Li3Cu2S3O12", "Li per unit of it": "2 to 3", "voltage against Li metal (V)": "3.01"}
{"composition without Li": "FeH8S2O12", "step": "LiFeH8S2O12 to Li2FeH8S2O12", "Li per unit of it": "1 to 2", "voltage against Li metal (V)": "3.71"}
{"composition without Li": "FeH12S2O14", "step": "LiFeH12S2O14 to Li2FeH12S2O14", "Li per unit of it": "1 to 2", "voltage against Li metal (V)": "3.78"}
{"composition without Li": "FeS2O8", "step": "LiFeS2O8 to Li2FeS2O8", "Li per unit of it": "1 to 2", "voltage against Li metal (V)": "3.80"}
{"composition without Li": "Fe2S3O12", "step": "Fe2S3O12 to Li2Fe2S3O12", "Li per unit of it": "0 to 2", "voltage against Li metal (V)": "3.61"}
{"composition without Li": "MgCr3S6O24", "step": "MgCr3S6O24 to LiMgCr3S6O24", "Li per unit of it": "0 to 1", "voltage against Li metal (V)": "5.35"}
{"composition without Li": "MgCr3S6O24", "step": "LiMgCr3S6O24 to Li2MgCr3S6O24", "Li per unit of it": "1 to 2", "voltage against Li metal (V)": "2.54"}


Relaxed crystal structures (±3 kJ/mol per atom)

### SrSO4
Space group Pnma (No. 62), 24 atoms in the conventional cell
Cell: a = 13.886 Å, b = 5.163 Å, c = 4.596 Å
Sr ×4 at 0.5958 0.7500 0.2177; neighbours 9 O at 2.44–2.81 Å
S ×4 at 0.8667 0.7500 0.1509; neighbours 4 O at 1.45–1.49 Å
O ×4 at 0.1333 0.2500 0.1687; neighbours 1 S at 1.47 Å, 2 Sr at 2.68 Å
O ×4 at 0.7295 0.2500 0.7714; neighbours 1 S at 1.45 Å, 1 Sr at 2.44 Å
O ×8 at 0.9219 0.9823 0.2472; neighbours 1 S at 1.49 Å, 3 Sr at 2.58–2.81 Å
Volume 82.4 Å³ per formula unit, formation energy -1448 kJ/mol

### Sr6V9S22O2
Space group P1 (No. 1), 39 atoms in the conventional cell
Cell: a = 8.671 Å, b = 8.697 Å, c = 12.642 Å, α = 70.07 °, β = 89.72 °, γ = 60.18 °
Sr ×1 at 0.9218 0.5857 0.6714; neighbours 1 O at 2.60 Å, 9 S at 2.99–3.71 Å
Sr ×1 at 0.4890 0.2346 0.6717; neighbours 1 O at 2.63 Å, 9 S at 2.99–3.80 Å
Sr ×1 at 0.5220 0.7389 0.3291; neighbours 1 O at 2.60 Å, 9 S at 2.97–3.87 Å
Sr ×1 at 0.1036 0.3756 0.3391; neighbours 1 O at 2.61 Å, 8 S at 2.95–3.49 Å
Sr ×1 at 0.2706 0.8182 0.6557; neighbours 1 O at 2.59 Å, 9 S at 2.95–3.77 Å
Sr ×1 at 0.7397 0.1689 0.3336; neighbours 1 O at 2.61 Å, 9 S at 2.97–3.68 Å
V ×1 at 0.7050 0.4530 0.9985; neighbours 6 S at 2.33–2.44 Å
V ×1 at 0.5441 0.1922 0.0037; neighbours 6 S at 2.25–2.49 Å
V ×1 at 0.2853 0.5803 0.0023; neighbours 6 S at 2.37–2.41 Å
V ×1 at 0.8335 0.7156 0.9960; neighbours 6 S at 2.30–2.54 Å
V ×1 at 0.1592 0.6800 0.4597; neighbours 1 O at 1.72 Å, 3 S at 2.14–2.15 Å
V ×1 at 0.0263 0.9680 0.0014; neighbours 6 S at 2.24–2.49 Å
V ×1 at 0.4246 0.8437 0.9963; neighbours 6 S at 2.30–2.48 Å
V ×1 at 0.8504 0.2991 0.5397; neighbours 1 O at 1.71 Å, 3 S at 2.14 Å
V ×1 at 0.1387 0.3193 0.0021; neighbours 6 S at 2.30–2.48 Å
S ×1 at 0.5413 0.9275 0.5911; neighbours 1 S at 2.10 Å, 3 Sr at 2.96–3.00 Å
S ×1 at 0.2259 0.9816 0.1137; neighbours 3 V at 2.32–2.48 Å, 1 Sr at 3.04 Å
S ×1 at 0.3699 0.4745 0.4042; neighbours 1 V at 2.15 Å, 4 Sr at 3.04–3.36 Å
S ×1 at 0.5121 0.5435 0.1294; neighbours 3 V at 2.30–2.39 Å, 2 Sr at 3.02–3.51 Å
S ×1 at 0.8026 0.1186 0.1135; neighbours 3 V at 2.31–2.49 Å, 1 Sr at 2.97 Å
S ×1 at 0.3665 0.2649 0.1356; neighbours 3 V at 2.30–2.41 Å, 3 Sr at 3.49–3.87 Å
S ×1 at 0.1126 0.2451 0.5982; neighbours 1 V at 2.16 Å, 4 Sr at 3.05–3.35 Å
S ×1 at 0.3364 0.1817 0.8862; neighbours 3 V at 2.38–2.48 Å, 2 Sr at 3.01–3.70 Å
S ×1 at 0.6446 0.8488 0.1117; neighbours 3 V at 2.33–2.49 Å, 1 Sr at 2.97 Å
S ×1 at 0.6421 0.5014 0.5975; neighbours 1 V at 2.14 Å, 4 Sr at 3.09–3.32 Å
S ×1 at 0.1540 0.9463 0.3980; neighbours 1 V at 2.15 Å, 4 Sr at 3.05–3.34 Å
S ×1 at 0.4820 0.0423 0.4105; neighbours 1 S at 2.10 Å, 3 Sr at 2.96–3.01 Å
S ×1 at 0.9331 0.4037 0.1268; neighbours 3 V at 2.33–2.38 Å, 2 Sr at 2.95–3.68 Å
S ×1 at 0.7619 0.0416 0.8891; neighbours 3 V at 2.37–2.49 Å, 1 Sr at 2.99 Å
S ×1 at 0.4760 0.4796 0.8725; neighbours 3 V at 2.25–2.42 Å, 2 Sr at 2.95–3.80 Å
S ×1 at 0.9003 0.7314 0.4018; neighbours 1 V at 2.14 Å, 4 Sr at 3.09–3.37 Å
S ×1 at 0.0815 0.6825 0.1243; neighbours 3 V at 2.24–2.54 Å, 1 Sr at 3.01 Å
S ×1 at 0.0479 0.6249 0.8751; neighbours 3 V at 2.30–2.40 Å, 2 Sr at 2.99–3.77 Å
S ×1 at 0.8554 0.0345 0.5978; neighbours 1 V at 2.14 Å, 4 Sr at 3.06–3.42 Å
S ×1 at 0.6170 0.7619 0.8644; neighbours 3 V at 2.30–2.38 Å, 3 Sr at 3.57–3.74 Å
S ×1 at 0.1948 0.8973 0.8683; neighbours 3 V at 2.26–2.40 Å, 1 Sr at 2.99 Å
S ×1 at 0.9166 0.3125 0.8906; neighbours 3 V at 2.37–2.48 Å, 1 Sr at 2.99 Å
O ×1 at 0.2063 0.5869 0.6071; neighbours 1 V at 1.72 Å, 3 Sr at 2.59–2.63 Å
O ×1 at 0.8054 0.3934 0.3924; neighbours 1 V at 1.71 Å, 3 Sr at 2.60 Å
Volume 761.6 Å³ per formula unit, formation energy -5852 kJ/mol

### Tb2S3O20
Space group P-1 (No. 2), 50 atoms in the conventional cell
Cell: a = 6.583 Å, b = 9.830 Å, c = 13.212 Å, α = 105.71 °, β = 90.16 °, γ = 108.27 °
Tb ×2 at 0.1841 0.3226 0.8403; neighbours 8 O at 2.24–3.15 Å
Tb ×2 at 0.8408 0.6732 0.6582; neighbours 8 O at 2.25–3.14 Å
S ×2 at 0.2585 0.4983 0.6255; neighbours 4 O at 1.46 Å
S ×2 at 0.7570 0.4981 0.8742; neighbours 4 O at 1.46 Å
S ×2 at 0.0239 0.9975 0.7492; neighbours 4 O at 1.48 Å
O ×2 at 0.7263 0.2565 0.6190; neighbours 1 O at 1.21 Å
O ×2 at 0.4391 0.7490 0.8678; neighbours 1 O at 1.21 Å
O ×2 at 0.6958 0.3499 0.5835; neighbours 1 O at 1.21 Å, 1 Tb at 2.89 Å
O ×2 at 0.3751 0.6539 0.9125; neighbours 1 O at 1.21 Å, 1 Tb at 2.97 Å
O ×2 at 0.4788 0.5922 0.6216; neighbours 1 S at 1.46 Å, 1 Tb at 2.27 Å
O ×2 at 0.9198 0.4237 0.8561; neighbours 1 S at 1.46 Å, 1 Tb at 2.24 Å
O ×2 at 0.1693 0.3974 0.5200; neighbours 1 S at 1.47 Å, 1 Tb at 2.26 Å
O ×2 at 0.7954 0.6001 0.9814; neighbours 1 S at 1.46 Å, 1 Tb at 2.26 Å
O ×2 at 0.1035 0.9015 0.6636; neighbours 1 S at 1.48 Å, 1 Tb at 2.35 Å
O ×2 at 0.1881 0.0848 0.8394; neighbours 1 S at 1.48 Å, 1 Tb at 2.34 Å
O ×2 at 0.2580 0.4094 0.6984; neighbours 1 S at 1.46 Å, 1 Tb at 2.26 Å
O ×2 at 0.7670 0.5839 0.7984; neighbours 1 S at 1.46 Å, 1 Tb at 2.25 Å
O ×2 at 0.5443 0.3845 0.8604; neighbours 1 S at 1.47 Å, 1 Tb at 2.25 Å
O ×2 at 0.1259 0.5939 0.6620; neighbours 1 S at 1.47 Å, 1 Tb at 2.25 Å
O ×2 at 0.6603 0.8687 0.5539; neighbours 1 O at 1.21 Å, 1 Tb at 3.14 Å
O ×2 at 0.7844 0.1467 0.9374; neighbours 1 O at 1.21 Å, 1 Tb at 3.15 Å
O ×2 at 0.7951 0.0768 0.9983; neighbours 1 O at 1.21 Å
O ×2 at 0.7386 0.9290 0.4884; neighbours 1 O at 1.21 Å
O ×2 at 0.9643 0.1121 0.7146; neighbours 1 S at 1.48 Å, 1 Tb at 2.32 Å
O ×2 at 0.8361 0.8918 0.7793; neighbours 1 S at 1.48 Å, 1 Tb at 2.32 Å
Volume 389.0 Å³ per formula unit, formation energy -3856 kJ/mol

### Tb2SO2
Space group P-3m1 (No. 164), 5 atoms in the conventional cell
Cell: a = 3.800 Å, c = 6.586 Å
Tb ×2 at 0.6667 0.3333 0.7190; neighbours 4 O at 2.27–2.30 Å, 3 S at 2.87 Å
S ×1 at 0.0000 0.0000 0.0000; neighbours 6 Tb at 2.87 Å
O ×2 at 0.6667 0.3333 0.3702; neighbours 4 Tb at 2.27–2.30 Å
Volume 82.4 Å³ per formula unit, formation energy -1697 kJ/mol
Same arrangement of atoms: MgBe2As2, Sm2SeO2, Dy2SeO2, Ti2N2S


Mixtures of solids and their lowest-energy products at 0 K

6 P2S3 + 2 Tl2S → P4S3 + P4S5 + 4 TlPS3
Formation energies (eV): P2S3 -1.053; Tl2S -0.872; P4S3 -1.100; P4S5 -1.790; TlPS3 -1.873.
ΔE = 1×(-1.100) + 1×(-1.790) + 4×(-1.873) − 6×(-1.053) − 2×(-0.872) ≈ -2.32 ± 0.8 eV

Y2Te3 + Er2Te3: no products of lower energy found

ReSe2 + RuSe2: no products of lower energy found

As2Se3 + Y2Se3: no products of lower energy found

TcCl4 + 4 Cs → Tc + 4 CsCl
Formation energies (eV): TcCl4 -4.03; Cs 0.00; Tc 0.00; CsCl -4.60.
ΔE = 1×(0.00) + 4×(-4.60) − 1×(-4.03) − 4×(0.00) = -14.37 ± 0.18 eV

Ho2Se3 + 2 Cs → Cs2Se + 2 HoSe
Formation energies (eV): Ho2Se3 -10.757; Cs 0.000; Cs2Se -3.876; HoSe -4.046.
ΔE = 1×(-3.876) + 2×(-4.046) − 1×(-10.757) − 2×(0.000) ≈ -1.21 ± 0.3 eV

3 P2S5 + 10 Tb → 6 P + 5 Tb2S3
Formation energies (eV): P2S5 -1.40; Tb 0.00; P 0.00; Tb2S3 -11.98.
ΔE = 6×(0.00) + 5×(-11.98) − 3×(-1.40) − 10×(0.00) = -55.70 ± 1.1 eV

Tl2O3 + CuO: no products of lower energy found